## Crystal structures (computed, machine-learned potential, ±0.03 eV per atom)

Rb2NaErCl6
Space group Fm-3m (No. 225), 40 atoms in the conventional cell
Cell: a = 10.508 Å
Rb ×8 at 0.2500 0.2500 0.7500
Na ×4 at 0.5000 0.5000 0.5000
Er ×4 at 0.0000 0.5000 0.5000
Cl ×24 at 0.2460 0.5000 0.5000
Volume 290.1 Å³ per formula unit, formation energy -24.40 eV per formula unit

---

ErCl3O12
Space group P6_3/m (No. 176), 32 atoms in the conventional cell
Cell: a = 9.084 Å, c = 5.594 Å
Er ×2 at 0.6667 0.3333 0.2500
Cl ×6 at 0.6134 0.9057 0.2500
O ×6 at 0.7905 0.9827 0.2500
O ×12 at 0.2541 0.4569 0.0421
O ×6 at 0.4455 0.9734 0.7500
Volume 199.9 Å³ per formula unit, formation energy -9.65 eV per formula unit